Relaxed crystal structures (calculated, ±5 kJ/mol per atom)

LiBeTa
Space group F-43m (No. 216), 12 atoms in the conventional cell
Cell: a = 5.747 Å
Li ×4 at 0.7500 0.2500 0.2500; neighbours 4 Ta at 2.49 Å
Ta ×4 at 0.5000 0.5000 0.5000; neighbours 4 Li at 2.49 Å, 4 Be at 2.49 Å, 12 Ta at 4.06 Å
Be ×4 at 0.2500 0.2500 0.2500; neighbours 4 Ta at 2.49 Å
Volume 47.4 Å³ per formula unit, formation energy 401 kJ/mol

BeLu2Os
Space group Fm-3m (No. 225), 16 atoms in the conventional cell
Cell: a = 6.636 Å
Lu ×8 at 0.7500 0.7500 0.7500; neighbours 4 Be at 2.87 Å, 4 Os at 2.87 Å, 6 Lu at 3.32 Å
Be ×4 at 0.0000 0.0000 0.0000; neighbours 8 Lu at 2.87 Å
Os ×4 at 0.0000 0.0000 0.5000; neighbours 8 Lu at 2.87 Å
Volume 73.1 Å³ per formula unit, formation energy -56 kJ/mol

MgBe3
Space group P6_3/mmc (No. 194), 8 atoms in the conventional cell
Cell: a = 5.486 Å, c = 3.605 Å
Mg ×2 at 0.3333 0.6667 0.7500; neighbours 12 Be at 2.64–2.76 Å
Be ×6 at 0.2614 0.1307 0.7500; neighbours 6 Be at 2.15–2.19 Å, 4 Mg at 2.64–2.76 Å
Volume 47.0 Å³ per formula unit, formation energy 88 kJ/mol

Mg149Be
Space group P-6m2 (No. 187), 150 atoms in the conventional cell
Cell: a = 15.859 Å, c = 15.547 Å
Mg ×6 at 0.5282 0.6678 0.0000; neighbours 11 Mg at 3.05–3.25 Å
Mg ×3 at 0.1341 0.8659 0.0000; neighbours 12 Mg at 3.16–3.19 Å
Mg ×3 at 0.9332 0.8665 0.0000; neighbours 12 Mg at 3.17–3.19 Å
Mg ×3 at 0.5322 0.0644 0.0000; neighbours 12 Mg at 3.16–3.20 Å
Mg ×6 at 0.7325 0.0657 0.0000; neighbours 12 Mg at 3.16–3.25 Å
Mg ×3 at 0.7335 0.2665 0.0000; neighbours 12 Mg at 3.17–3.20 Å
Mg ×6 at 0.3980 0.7960 0.1617; neighbours 11 Mg at 3.08–3.24 Å
Mg ×12 at 0.5989 0.9982 0.1658; neighbours 12 Mg at 3.15–3.20 Å
Mg ×6 at 0.5997 0.1993 0.1661; neighbours 12 Mg at 3.17–3.19 Å
Mg ×6 at 0.8001 0.1999 0.1662; neighbours 12 Mg at 3.17–3.20 Å
Mg ×12 at 0.8001 0.8000 0.1665; neighbours 12 Mg at 3.17 Å
Mg ×2 at 0.0000 0.0000 0.1666; neighbours 12 Mg at 3.17 Å
Mg ×6 at 0.6007 0.8004 0.1670; neighbours 12 Mg at 3.15–3.18 Å
Mg ×2 at 0.3333 0.6667 0.3316; neighbours 12 Mg at 3.16–3.19 Å
Mg ×12 at 0.5326 0.6664 0.3325; neighbours 12 Mg at 3.16–3.24 Å
Mg ×12 at 0.9336 0.6665 0.3330; neighbours 12 Mg at 3.17–3.19 Å
Mg ×6 at 0.5332 0.0664 0.3328; neighbours 12 Mg at 3.17–3.18 Å
Mg ×6 at 0.7334 0.2666 0.3329; neighbours 12 Mg at 3.17 Å
Mg ×6 at 0.9332 0.8665 0.3333; neighbours 12 Mg at 3.17 Å
Mg ×6 at 0.1335 0.8665 0.3334; neighbours 12 Mg at 3.16–3.18 Å
Mg ×3 at 0.3998 0.7997 0.5000; neighbours 12 Mg at 3.16–3.19 Å
Mg ×3 at 0.2001 0.7999 0.5000; neighbours 12 Mg at 3.17–3.18 Å
Mg ×6 at 0.7999 0.7998 0.5000; neighbours 12 Mg at 3.17 Å
Mg ×6 at 0.5999 0.9997 0.5000; neighbours 12 Mg at 3.17–3.18 Å
Mg ×1 at 0.0000 0.0000 0.5000; neighbours 12 Mg at 3.17 Å
Mg ×3 at 0.5999 0.1998 0.5000; neighbours 12 Mg at 3.17 Å
Mg ×3 at 0.8000 0.2000 0.5000; neighbours 12 Mg at 3.17 Å
Be ×1 at 0.3333 0.6667 0.0000
Volume 3386.2 Å³ per formula unit, formation energy 123 kJ/mol